ReAg3 polymorphs (calculated, machine-learned potential, ±0.6 kcal/mol)

1) Fm-3m, 65.9 Å³ per formula unit, energy above the lowest 1.9 kcal/mol
   Re: 14 Ag at 2.78–3.21 Å
   Ag: 4 Re at 2.78 Å, 10 Ag at 2.78–3.21 Å
   Ag: 8 Ag at 2.78 Å, 6 Re at 3.21 Å
2) P6_3/mmc, 65.4 Å³ per formula unit, energy above the lowest 0.0 kcal/mol
   Re: 12 Ag at 2.82–2.87 Å
   Ag: 4 Re at 2.82–2.87 Å, 8 Ag at 2.84–2.89 Å

---

ReF6 polymorphs (±5 kJ/mol)

A) Pnma, 96.9 Å³ per formula unit, relative energy 0.0 kJ/mol; a = 9.281 Å, b = 8.540 Å, c = 4.891 Å
   Re (0.871, 0.250, 0.417): 6 F at 1.82–1.84 Å
   F (0.989, 0.250, 0.718): 1 Re at 1.84 Å
   F (0.752, 0.250, 0.115): 1 Re at 1.84 Å
   F (0.980, 0.097, 0.261): 1 Re at 1.82 Å
   F (0.761, 0.097, 0.571): 1 Re at 1.82 Å
B) I4/mmm, 125.4 Å³ per formula unit, relative energy 21.9 kJ/mol; a = 6.342 Å, c = 6.237 Å
   Re (0.500, 0.500, 0.500): 6 F at 1.81–1.84 Å
   F (0.000, 0.000, 0.290): 1 Re at 1.81 Å
   F (0.000, 0.710, 0.000): 1 Re at 1.84 Å

---

ReH22C4N8S4Cl8O3 polymorphs (±8 kcal/mol)

1) Pnma, 637.9 Å³ per formula unit, energy above the lowest 8.0 kcal/mol; a = 17.487 Å, b = 16.552 Å, c = 8.815 Å
   Re: 1 O at 2.07 Å, 5 Cl at 2.32–2.36 Å
   H: 0 to 1 N at 1.01 Å, 0 to 1 O at 0.97–1.00 Å
   C: 2 N at 1.30 Å, 1 S at 1.77 Å
   S: 1 C at 1.77 Å, 1 S at 2.03 Å
   N: 2 H at 1.01 Å, 1 C at 1.30 Å
   Cl: 0 to 1 Re at 2.32–2.36 Å
   O: 2 H at 0.97–1.00 Å, 0 to 1 Re at 2.07 Å

2) Cmcm, 627.9 Å³ per formula unit, energy above the lowest 0.0 kcal/mol; a = 11.244 Å, b = 13.428 Å, c = 16.634 Å
   Re: 6 Cl at 2.35–2.37 Å
   H: 0 to 1 N at 1.01 Å, 0 to 1 O at 0.97 Å
   C: 2 N at 1.30 Å, 1 S at 1.78 Å
   S: 1 C at 1.78 Å, 1 S at 2.02 Å
   N: 2 H at 1.01 Å, 1 C at 1.30 Å
   Cl: 0 to 1 Re at 2.35–2.37 Å
   O: 2 H at 0.97 Å

---

ReHC4O4 polymorphs (±6 kJ/mol)

a) P3_1, 143.7 Å³ per formula unit, relative energy 1.3 kJ/mol; a = 14.681 Å, c = 6.929 Å
   Re: 2 H at 1.83 Å, 4 C at 1.93–2.01 Å, 2 Re at 3.33 Å
   H: 2 Re at 1.83 Å
   C: 1 O at 1.14 Å, 1 Re at 1.93–2.01 Å
   O: 1 C at 1.14 Å
b) P-1, 153.2 Å³ per formula unit, relative energy 4.1 kJ/mol; a = 9.132 Å, b = 18.038 Å, c = 19.135 Å, α = 77.0 °, β = 88.5 °, γ = 86.0 °
   Re: 2 H at 1.78–1.84 Å, 4 C at 1.93–2.01 Å, 2 Re at 3.29–3.47 Å
   H: 2 Re at 1.78–1.84 Å
   C: 1 O at 1.14 Å, 1 Re at 1.93–2.01 Å
   O: 1 C at 1.14 Å
c) P2_1/c, 156.1 Å³ per formula unit, relative energy 0.0 kJ/mol; a = 12.448 Å, b = 12.128 Å, c = 16.699 Å, β = 132.0 °
   Re: 2 H at 1.82 Å, 4 C at 1.94–2.01 Å, 2 Re at 3.29 Å
   H: 2 Re at 1.82 Å
   C: 1 O at 1.14 Å, 1 Re at 1.94–2.01 Å
   O: 1 C at 1.14 Å
d) C2/c, 146.2 Å³ per formula unit, relative energy 2.2 kJ/mol; a = 14.134 Å, b = 12.542 Å, c = 13.242 Å, β = 94.6 °
   Re: 2 H at 1.80 Å, 4 C at 1.93–2.02 Å, 2 Re at 3.37–3.44 Å
   H: 2 Re at 1.80 Å
   C: 1 O at 1.13–1.15 Å, 1 Re at 1.93–2.02 Å
   O: 1 C at 1.13–1.15 Å

---

ReN2 polymorphs (±7 meV/atom)

a) Cmmm, 30.5 Å³ per formula unit, energy above the lowest 200 meV/atom; a = 5.661 Å, b = 7.685 Å, c = 2.806 Å
   Re (0.250, 0.250, 0.000): 6 N at 2.05–2.07 Å, 4 Re at 2.81–2.83 Å
   N (0.000, 0.811, 0.500): 4 Re at 2.05 Å
   N (0.386, 0.000, 0.000): 1 N at 1.29 Å, 2 Re at 2.07 Å
b) C2/m, 27.0 Å³ per formula unit, energy above the lowest 0 meV/atom; a = 6.790 Å, b = 2.801 Å, c = 5.705 Å, β = 96.4 °
   Re (0.325, 0.000, 0.769): 7 N at 2.06–2.16 Å, 2 Re at 2.80 Å
   N (0.127, 0.500, 0.865): 4 Re at 2.06–2.08 Å
   N (0.098, 0.000, 0.472): 1 N at 1.40 Å, 3 Re at 2.07–2.16 Å
c) P2_1/m, 27.9 Å³ per formula unit, energy above the lowest 49 meV/atom; a = 4.184 Å, b = 2.867 Å, c = 5.061 Å, β = 113.2 °
   Re (0.294, 0.250, 0.283): 6 N at 2.05–2.11 Å, 2 Re at 2.62 Å
   N (0.654, 0.750, 0.297): 1 N at 1.38 Å, 3 Re at 2.05 Å
   N (0.891, 0.750, 0.169): 1 N at 1.38 Å, 3 Re at 2.11 Å

---

ReNO4 polymorphs (±0.9 kcal/mol)

1) P-1, 76.7 Å³ per formula unit, relative energy 0.0 kcal/mol; a = 4.927 Å, b = 5.580 Å, c = 5.892 Å, α = 102.9 °, β = 91.3 °, γ = 103.1 °
   Re (0.280, 0.076, 0.360): 6 O at 1.68–2.37 Å
   N (0.053, 0.559, 0.099): 1 N at 1.24 Å, 1 O at 1.38 Å
   O (0.004, 0.796, 0.561): 2 Re at 1.74–2.37 Å
   O (0.913, 0.188, 0.899): 1 N at 1.38 Å, 1 Re at 1.92 Å
   O (0.538, 0.735, 0.799): 1 Re at 1.68 Å
   O (0.516, 0.818, 0.358): 2 Re at 1.83–2.04 Å
2) P-1, 76.7 Å³ per formula unit, relative energy 1.9 kcal/mol; a = 4.918 Å, b = 5.178 Å, c = 6.983 Å, α = 100.5 °, β = 105.2 °, γ = 110.3 °
   Re (0.222, 0.023, 0.352): 6 O at 1.68–2.43 Å
   N (0.119, 0.547, 0.978): 1 N at 1.24 Å, 1 O at 1.36 Å
   O (0.115, 0.350, 0.818): 1 N at 1.36 Å, 1 Re at 1.95 Å
   O (0.436, 0.758, 0.411): 2 Re at 1.84–2.03 Å
   O (0.030, 0.828, 0.605): 2 Re at 1.73–2.43 Å
   O (0.667, 0.858, 0.835): 1 Re at 1.68 Å